## Crystal structures (computed, from a machine-learned potential, ±5 kJ/mol per atom)

Sr7ZrN6
Space group Pbcn (No. 60), 56 atoms in the conventional cell
Cell: a = 11.981 Å, b = 6.736 Å, c = 13.899 Å
Sr ×8; neighbours 4 N at 2.51–2.75 Å
Sr ×8; neighbours 5 N at 2.54–2.81 Å
Sr ×8; neighbours 4 N at 2.49–2.76 Å
Sr ×4; neighbours 4 N at 2.68 Å
Zr ×4; neighbours 4 N at 2.07–2.10 Å
N ×8; neighbours 1 Zr at 2.10 Å, 5 Sr at 2.49–2.78 Å
N ×8; neighbours 6 Sr at 2.54–2.73 Å
N ×8; neighbours 1 Zr at 2.07 Å, 4 Sr at 2.51–2.81 Å
Volume 280.4 Å³ per formula unit, formation energy -1157 kJ/mol

Sr3Zr2N4
Space group Pnna (No. 52), 36 atoms in the conventional cell
Cell: a = 7.170 Å, b = 10.303 Å, c = 10.136 Å
Sr ×8; neighbours 4 N at 2.59–2.78 Å
Sr ×4; neighbours 4 N at 2.61–3.13 Å
Zr ×4; neighbours 4 N at 2.07–2.09 Å
Zr ×4; neighbours 4 N at 2.10–2.20 Å
N ×8; neighbours 2 Zr at 2.09 Å, 3 Sr at 2.62–3.13 Å
N ×8; neighbours 2 Zr at 2.07–2.20 Å, 3 Sr at 2.59–2.78 Å
Volume 187.2 Å³ per formula unit, formation energy -875 kJ/mol

Sr3Zr3N5
Space group P-1 (No. 2), 22 atoms in the conventional cell
Cell: a = 6.000 Å, b = 8.355 Å, c = 8.952 Å, α = 110.48 °, β = 101.09 °, γ = 103.02 °
Sr ×2; neighbours 6 N at 2.61–3.24 Å
Sr ×2; neighbours 5 N at 2.55–3.08 Å
Sr ×2; neighbours 7 N at 2.67–3.34 Å
Zr ×2; neighbours 4 N at 2.11–2.25 Å
Zr ×2; neighbours 4 N at 2.08–2.22 Å
Zr ×2; neighbours 4 N at 2.10–2.19 Å
N ×2; neighbours 3 Zr at 2.16–2.25 Å, 3 Sr at 2.55–3.08 Å
N ×2; neighbours 2 Zr at 2.11–2.16 Å, 4 Sr at 2.61–3.02 Å
N ×2; neighbours 2 Zr at 2.12–2.14 Å, 4 Sr at 2.74–2.93 Å
N ×2; neighbours 3 Zr at 2.08–2.22 Å, 3 Sr at 2.61–3.34 Å
N ×2; neighbours 2 Zr at 2.11 Å, 4 Sr at 2.62–3.24 Å
Volume 195.6 Å³ per formula unit, formation energy -1260 kJ/mol

---

Ta3N5
Space group Pnma (No. 62), 32 atoms in the conventional cell
Cell: a = 9.310 Å, b = 6.025 Å, c = 5.616 Å
Ta ×8 at 0.6788 0.9989 0.5025; neighbours 8 N at 2.09–2.28 Å
Ta ×4 at 0.4998 0.2500 0.0732; neighbours 8 N at 2.01–2.98 Å
N ×8 at 0.3895 0.4729 0.8505; neighbours 4 Ta at 2.01–2.14 Å
N ×4 at 0.2915 0.2500 0.2095; neighbours 6 Ta at 2.09–2.98 Å
N ×4 at 0.4990 0.2500 0.4547; neighbours 5 Ta at 2.14–2.27 Å
N ×4 at 0.6820 0.2500 0.8035; neighbours 5 Ta at 2.27 Å
Volume 78.7 Å³ per formula unit, formation energy -707 kJ/mol

---

TaN
Space group Fm-3m (No. 225), 8 atoms in the conventional cell
Cell: a = 4.385 Å
Ta ×4 at 0.0000 0.5000 0.5000; neighbours 6 N at 2.19 Å
N ×4 at 0.0000 0.0000 0.5000; neighbours 6 Ta at 2.19 Å
Volume 21.1 Å³ per formula unit, formation energy -179 kJ/mol
Same arrangement of atoms: SmN, LiH, ErN, KS

---

TaN2
Space group P1 (No. 1), 12 atoms in the conventional cell
Cell: a = 5.301 Å, b = 5.337 Å, c = 5.517 Å, α = 100.14 °, β = 102.50 °, γ = 95.44 °
Ta ×1 at 0.4973 0.0105 0.5356; neighbours 6 N at 1.92–2.49 Å
Ta ×1 at 0.3828 0.4111 0.1611; neighbours 7 N at 2.04–2.23 Å
Ta ×1 at 0.9415 0.6138 0.5359; neighbours 6 N at 1.93–2.18 Å
Ta ×1 at 0.8107 0.0287 0.0994; neighbours 6 N at 1.92–2.99 Å
N ×1 at 0.0338 0.4318 0.8621; neighbours 1 N at 1.23 Å, 3 Ta at 2.18–2.99 Å
N ×1 at 0.1756 0.1352 0.2795; neighbours 3 Ta at 1.95–2.20 Å
N ×1 at 0.7008 0.7410 0.2353; neighbours 4 Ta at 1.92–2.49 Å
N ×1 at 0.2590 0.6765 0.4160; neighbours 3 Ta at 1.96–2.07 Å
N ×1 at 0.2100 0.6075 0.8808; neighbours 1 N at 1.23 Å, 2 Ta at 2.11 Å
N ×1 at 0.8149 0.8819 0.7418; neighbours 3 Ta at 1.93–2.06 Å
N ×1 at 0.4857 0.1808 0.8699; neighbours 3 Ta at 1.92–2.22 Å
N ×1 at 0.6880 0.2812 0.3827; neighbours 4 Ta at 2.05–2.13 Å
Volume 37.1 Å³ per formula unit, formation energy -193 kJ/mol

---

TaN2
Space group P6/mmm (No. 191), 6 atoms in the conventional cell
Cell: a = 5.458 Å, c = 2.765 Å
Ta ×2 at 0.3333 0.6667 0.5000; neighbours 6 N at 2.10 Å, 2 Ta at 2.77 Å
N ×1 at 0.0000 0.0000 0.0000
N ×3 at 0.5000 0.0000 0.0000; neighbours 4 Ta at 2.10 Å
Volume 35.7 Å³ per formula unit, formation energy 22 kJ/mol